## Reactions of solids, 0 K (computed)

ZnSe + CdBr2 = ZnBr2 + CdSe   0.18 ± 0.15 eV
6 BeI2 + Hf3N4 = 2 Be3N2 + 3 HfI4   -2.48 ± 0.9 eV
6 NaBr + Nd2Te3 = 3 Na2Te + 2 NdBr3   3.25 ± 0.5 eV
3 Rb2S + 2 YF3 = 6 RbF + Y2S3   0.00 ± 0.4 eV